## Crystal structures (calculated, machine-learned potential, ±0.05 eV/atom)

### DyCo5
Space group P6/mmm (No. 191), 6 atoms in the conventional cell
Cell: a = 4.916 Å, c = 3.946 Å
Dy ×1; neighbours 18 Co at 2.84–3.15 Å, 2 Dy at 3.95 Å
Co ×3; neighbours 8 Co at 2.43–2.46 Å, 4 Dy at 3.15 Å
Co ×2; neighbours 9 Co at 2.43–2.84 Å, 3 Dy at 2.84 Å
Volume 82.6 Å³ per formula unit, formation energy -0.107 eV/atom

### Dy4Sb3
Space group I-43d (No. 220), 28 atoms in the conventional cell
Cell: a = 9.088 Å
Dy ×16; neighbours 6 Sb at 3.05–3.25 Å, 11 Dy at 3.48–4.36 Å
Sb ×12; neighbours 8 Dy at 3.05–3.25 Å
Volume 187.7 Å³ per formula unit, formation energy -1.219 eV/atom

### Nb2Sb
Space group P1 (No. 1), 21 atoms in the conventional cell
Cell: a = 3.104 Å, b = 6.866 Å, c = 19.560 Å, α = 99.05 °, β = 90.36 °, γ = 97.61 °
Nb ×1; neighbours 10 Nb at 2.74–3.61 Å, 4 Sb at 2.77–3.69 Å
Nb ×1; neighbours 8 Nb at 2.76–3.42 Å, 4 Sb at 2.85–2.98 Å
Nb ×1; neighbours 10 Nb at 2.75–3.43 Å, 3 Sb at 2.87–3.05 Å
Nb ×1; neighbours 5 Sb at 2.71–3.75 Å, 8 Nb at 2.74–3.65 Å
Nb ×1; neighbours 10 Nb at 2.76–3.40 Å, 3 Sb at 2.90 Å
Nb ×1; neighbours 10 Nb at 2.75–3.40 Å, 3 Sb at 2.89–2.92 Å
Nb ×1; neighbours 10 Nb at 2.75–3.41 Å, 3 Sb at 2.89–2.91 Å
Nb ×1; neighbours 10 Nb at 2.75–3.43 Å, 3 Sb at 2.87–2.93 Å
Nb ×1; neighbours 10 Nb at 2.76–3.41 Å, 3 Sb at 2.90–2.92 Å
Nb ×1; neighbours 10 Nb at 2.76–3.40 Å, 3 Sb at 2.90–2.92 Å
Nb ×1; neighbours 10 Nb at 2.77–3.47 Å, 3 Sb at 2.88–2.97 Å
Nb ×1; neighbours 4 Sb at 2.73–3.54 Å, 10 Nb at 2.80–3.61 Å
Nb ×1; neighbours 10 Nb at 2.76–3.42 Å, 3 Sb at 2.87–2.90 Å
Nb ×1; neighbours 10 Nb at 2.77–3.65 Å, 4 Sb at 2.86–3.05 Å
Sb ×1; neighbours 9 Nb at 2.71–3.75 Å, 2 Sb at 3.10 Å
Sb ×1; neighbours 8 Nb at 2.77–3.69 Å, 3 Sb at 3.10–3.27 Å
Sb ×1; neighbours 6 Nb at 2.85–2.93 Å, 4 Sb at 3.10–3.27 Å
Sb ×1; neighbours 6 Nb at 2.87–2.92 Å, 4 Sb at 3.10–3.14 Å
Sb ×1; neighbours 6 Nb at 2.90–2.92 Å, 4 Sb at 3.10 Å
Sb ×1; neighbours 6 Nb at 2.88–2.92 Å, 4 Sb at 3.10–3.19 Å
Sb ×1; neighbours 7 Nb at 2.79–2.97 Å, 3 Sb at 3.10–3.19 Å
Volume 58.3 Å³ per formula unit, formation energy -0.099 eV/atom

---

Na2Ta4O11
Space group R-3c (No. 167), 102 atoms in the conventional cell
Cell: a = 6.183 Å, c = 36.602 Å
Na ×12 at 0.0000 0.0000 0.8336; neighbours 7 O at 2.46–2.69 Å
Ta ×18 at 0.6341 0.0000 0.7500; neighbours 7 O at 1.96–2.37 Å
Ta ×6 at 0.6667 0.3333 0.8333; neighbours 6 O at 1.98 Å
O ×36 at 0.6967 0.6107 0.8640; neighbours 2 Ta at 1.96–1.98 Å, 2 Na at 2.46–2.69 Å
O ×18 at 0.7487 0.7487 0.7500; neighbours 3 Ta at 2.00–2.37 Å
O ×12 at 0.0000 0.0000 0.9056; neighbours 3 Ta at 2.01 Å, 1 Na at 2.64 Å
Volume 202.0 Å³ per formula unit, formation energy -2.991 eV/atom
Same arrangement of atoms: Na2Sb4O11

LiNiP2O7
Space group P-1 (No. 2), 22 atoms in the conventional cell
Cell: a = 5.882 Å, b = 6.883 Å, c = 6.913 Å, α = 98.92 °, β = 112.76 °, γ = 102.15 °
Li ×2 at 0.8970 0.3329 0.8406; neighbours 4 O at 1.83–2.01 Å
Ni ×2 at 0.4223 0.1813 0.0740; neighbours 5 O at 1.82–2.04 Å
P ×2 at 0.0184 0.2033 0.2442; neighbours 4 O at 1.47–1.59 Å
P ×2 at 0.3431 0.3588 0.7127; neighbours 4 O at 1.47–1.60 Å
O ×2 at 0.8078 0.9171 0.7931; neighbours 1 P at 1.51 Å, 1 Ni at 1.98 Å
O ×2 at 0.7275 0.0635 0.1464; neighbours 1 P at 1.59 Å, 2 Ni at 1.86–2.04 Å
O ×2 at 0.0830 0.2510 0.4955; neighbours 2 P at 1.59 Å
O ×2 at 0.5447 0.2593 0.7272; neighbours 1 P at 1.47 Å, 1 Li at 1.83 Å
O ×2 at 0.0222 0.3898 0.1644; neighbours 1 P at 1.47 Å, 2 Li at 1.88–2.01 Å
O ×2 at 0.2489 0.3263 0.8901; neighbours 1 P at 1.56 Å, 1 Ni at 1.86 Å, 1 Li at 1.97 Å
O ×2 at 0.6090 0.4137 0.2951; neighbours 1 P at 1.55 Å, 1 Ni at 1.82 Å
Volume 121.7 Å³ per formula unit, formation energy -2.092 eV/atom

BaCo4DyO12
Space group P4/mmm (No. 123), 18 atoms in the conventional cell
Cell: a = 5.332 Å, c = 7.403 Å
Ba ×1 at 0.0000 0.0000 0.0000; neighbours 12 O at 2.67–2.81 Å
Dy ×1 at 0.5000 0.5000 0.5000; neighbours 12 O at 2.47–2.67 Å
Co ×4 at 0.5000 0.0000 0.7509; neighbours 6 O at 1.84–1.89 Å
O ×8 at 0.7376 0.7376 0.2696; neighbours 2 Co at 1.89 Å, 1 Dy at 2.47 Å, 1 Ba at 2.81 Å
O ×2 at 0.5000 0.0000 0.5000; neighbours 2 Co at 1.86 Å, 2 Dy at 2.67 Å
O ×2 at 0.5000 0.0000 0.0000; neighbours 2 Co at 1.84 Å, 2 Ba at 2.67 Å
Volume 210.5 Å³ per formula unit, formation energy -1.225 eV/atom
Same arrangement of atoms: BaCaFe4O12, NaYFe4O12, NaNdFe4O12, NaPrFe4O12

Ho2Ni3B6
Space group Cmmm (No. 65), 22 atoms in the conventional cell
Cell: a = 7.659 Å, b = 8.649 Å, c = 3.445 Å
Ho ×4 at 0.0000 0.2231 0.0000; neighbours 12 B at 2.72 Å, 6 Ni at 2.86–2.95 Å, 6 Ho at 3.45–4.79 Å
Ni ×2 at 0.0000 0.5000 0.5000; neighbours 4 B at 2.23 Å, 4 Ni at 2.44 Å, 4 Ho at 2.95 Å
Ni ×4 at 0.7249 0.0000 0.0000; neighbours 6 B at 2.12–2.16 Å, 2 Ni at 2.44 Å, 4 Ho at 2.86–2.95 Å
B ×8 at 0.7356 0.8495 0.5000; neighbours 2 B at 1.73 Å, 3 Ni at 2.16–2.23 Å, 4 Ho at 2.72 Å
B ×4 at 0.8864 0.0000 0.5000; neighbours 3 B at 1.74 Å, 2 Ni at 2.12 Å, 4 Ho at 2.73 Å
Volume 114.1 Å³ per formula unit, formation energy -0.601 eV/atom

Ba2CoGe2O7
Space group P-42_1m (No. 113), 24 atoms in the conventional cell
Cell: a = 8.360 Å, c = 5.528 Å
Ba ×4 at 0.1653 0.6653 0.9927; neighbours 8 O at 2.67–2.98 Å
Co ×2 at 0.5000 0.5000 0.5000; neighbours 4 O at 1.97 Å
Ge ×4 at 0.3595 0.8595 0.5404; neighbours 4 O at 1.72–1.79 Å
O ×2 at 0.5000 0.0000 0.6602; neighbours 2 Ge at 1.79 Å, 2 Ba at 2.74 Å
O ×4 at 0.3619 0.8619 0.2296; neighbours 1 Ge at 1.72 Å, 3 Ba at 2.67–2.83 Å
O ×8 at 0.4207 0.6843 0.6885; neighbours 1 Ge at 1.75 Å, 1 Co at 1.97 Å, 2 Ba at 2.72–2.98 Å
Volume 193.2 Å³ per formula unit, formation energy -2.437 eV/atom
Same arrangement of atoms: Na2CoP2O7, Be2Y2SiO7, Ca2CoSi2O7, Ca2ZnSi2O7

Pr2MoB2O9
Space group P-1 (No. 2), 28 atoms in the conventional cell
Cell: a = 5.251 Å, b = 6.986 Å, c = 10.511 Å, α = 74.63 °, β = 76.36 °, γ = 73.28 °
Pr ×2 at 0.8454 0.7953 0.9526; neighbours 9 O at 2.35–3.21 Å
Pr ×2 at 0.3698 0.0767 0.6851; neighbours 8 O at 2.36–2.59 Å
B ×2 at 0.7379 0.2477 0.8426; neighbours 3 O at 1.37 Å
B ×2 at 0.4582 0.5883 0.8627; neighbours 3 O at 1.35–1.39 Å
Mo ×2 at 0.0333 0.7080 0.5806; neighbours 4 O at 1.75–1.80 Å
O ×2 at 0.9200 0.1754 0.2980; neighbours 1 Mo at 1.78 Å, 2 Pr at 2.59–2.61 Å
O ×2 at 0.5244 0.2171 0.1447; neighbours 1 B at 1.37 Å, 3 Pr at 2.36–3.21 Å
O ×2 at 0.7665 0.4769 0.0734; neighbours 1 B at 1.35 Å, 2 Pr at 2.35–2.37 Å
O ×2 at 0.4563 0.8569 0.1393; neighbours 1 B at 1.37 Å, 3 Pr at 2.44–2.57 Å
O ×2 at 0.9914 0.1344 0.8647; neighbours 1 B at 1.38 Å, 3 Pr at 2.42–2.57 Å
O ×2 at 0.8542 0.5585 0.3790; neighbours 1 Mo at 1.75 Å, 1 Pr at 2.46 Å
O ×2 at 0.2297 0.7932 0.4280; neighbours 1 Mo at 1.75 Å, 1 Pr at 2.45 Å
O ×2 at 0.6875 0.8167 0.5569; neighbours 1 Mo at 1.80 Å, 2 Pr at 2.52 Å
O ×2 at 0.6908 0.4579 0.8110; neighbours 2 B at 1.38 Å
Volume 175.3 Å³ per formula unit, formation energy -3.012 eV/atom

NbRh
Space group P2/m (No. 10), 6 atoms in the conventional cell
Cell: a = 4.822 Å, b = 2.829 Å, c = 7.010 Å, β = 103.83 °
Nb ×2 at 0.7447 0.0000 0.8346; neighbours 8 Rh at 2.73–2.84 Å, 10 Nb at 2.83–4.09 Å
Nb ×1 at 0.0000 0.0000 0.5000; neighbours 8 Rh at 2.75–2.80 Å, 10 Nb at 2.83–4.05 Å
Rh ×1 at 0.5000 0.5000 0.5000; neighbours 8 Nb at 2.75–2.80 Å, 4 Rh at 2.83–2.86 Å
Rh ×2 at 0.2545 0.5000 0.8328; neighbours 8 Nb at 2.73–2.84 Å, 4 Rh at 2.83–2.91 Å
Volume 30.9 Å³ per formula unit, formation energy -0.423 eV/atom

SnICl
Space group Pnma (No. 62), 12 atoms in the conventional cell
Cell: a = 8.389 Å, b = 4.378 Å, c = 9.975 Å
Sn ×4 at 0.6461 0.2500 0.8504; neighbours 3 Cl at 2.61–2.99 Å, 4 I at 3.06–3.77 Å
I ×4 at 0.9891 0.2500 0.1685; neighbours 4 Sn at 3.06–3.77 Å
Cl ×4 at 0.6433 0.7500 0.0547; neighbours 3 Sn at 2.61–2.99 Å
Volume 91.6 Å³ per formula unit, formation energy -0.855 eV/atom